Crystal structure (calculated, from a machine-learned potential, ±0.03 eV/atom)

Sr2YI7
Space group P2_1/c (No. 14), 40 atoms in the conventional cell
Cell: a = 7.914 Å, b = 15.896 Å, c = 12.237 Å, β = 97.52 °
Sr ×4 at 0.8208 0.5431 0.3009; neighbours 8 I at 3.28–3.81 Å
Sr ×4 at 0.8152 0.2210 0.4315; neighbours 8 I at 3.31–3.59 Å
Y ×4 at 0.6845 0.8544 0.2821; neighbours 7 I at 3.01–3.34 Å
I ×4 at 0.4940 0.1850 0.2202; neighbours 1 Y at 3.04 Å, 2 Sr at 3.34–3.43 Å
I ×4 at 0.5801 0.3975 0.4182; neighbours 1 Y at 3.09 Å, 2 Sr at 3.36–3.43 Å
I ×4 at 0.6333 0.4165 0.1104; neighbours 1 Y at 3.15 Å, 2 Sr at 3.28–3.53 Å
I ×4 at 0.7776 0.6658 0.0311; neighbours 1 Y at 3.06 Å, 2 Sr at 3.31–3.81 Å
I ×4 at 0.8479 0.0225 0.3373; neighbours 1 Y at 3.01 Å, 2 Sr at 3.32–3.38 Å
I ×4 at 0.9082 0.8994 0.0765; neighbours 1 Y at 3.34 Å, 3 Sr at 3.35–3.59 Å
I ×4 at 0.0136 0.7361 0.3096; neighbours 1 Y at 3.19 Å, 3 Sr at 3.35–3.42 Å
Volume 381.5 Å³ per formula unit, formation energy -1.779 eV/atom